Relaxed crystal structures (calculated, machine-learned potential, ±0.03 eV per atom)

CoPO4
Space group Pca2_1 (No. 29), 48 atoms in the conventional cell
Cell: a = 10.131 Å, b = 5.126 Å, c = 13.623 Å
Co ×4; neighbours 4 O at 1.83–1.85 Å
Co ×4; neighbours 4 O at 1.82–1.85 Å
P ×4; neighbours 4 O at 1.53 Å
P ×4; neighbours 4 O at 1.53 Å
O ×4; neighbours 1 P at 1.53 Å, 1 Co at 1.83 Å
O ×4; neighbours 1 P at 1.53 Å, 1 Co at 1.85 Å
O ×4; neighbours 1 P at 1.53 Å, 1 Co at 1.84 Å
O ×4; neighbours 1 P at 1.53 Å, 1 Co at 1.84 Å
O ×4; neighbours 1 P at 1.53 Å, 1 Co at 1.83 Å
O ×4; neighbours 1 P at 1.53 Å, 1 Co at 1.85 Å
O ×4; neighbours 1 P at 1.53 Å, 1 Co at 1.82 Å
O ×4; neighbours 1 P at 1.53 Å, 1 Co at 1.84 Å
Volume 88.4 Å³ per formula unit, formation energy -11.28 eV per formula unit

CoP4O12
Space group P-1 (No. 2), 34 atoms in the conventional cell
Cell: a = 7.001 Å, b = 7.142 Å, c = 8.796 Å, α = 86.72 °, β = 85.47 °, γ = 70.16 °
Co ×2; neighbours 6 O at 1.88–2.10 Å
P ×2; neighbours 4 O at 1.49–1.57 Å
P ×2; neighbours 4 O at 1.46–1.60 Å
P ×2; neighbours 4 O at 1.48–1.57 Å
P ×2; neighbours 4 O at 1.46–1.63 Å
O ×2; neighbours 1 P at 1.50 Å, 1 Co at 1.88 Å
O ×2; neighbours 1 P at 1.49 Å, 1 Co at 1.96 Å
O ×2; neighbours 2 P at 1.54–1.60 Å
O ×2; neighbours 1 P at 1.46 Å, 1 Co at 2.05 Å
O ×2; neighbours 2 P at 1.57–1.63 Å
O ×2; neighbours 1 P at 1.48 Å, 1 Co at 2.10 Å
O ×2; neighbours 1 P at 1.48 Å, 1 Co at 1.95 Å
O ×2; neighbours 2 P at 1.57–1.61 Å
O ×2; neighbours 1 P at 1.46 Å
O ×2; neighbours 1 P at 1.55 Å
O ×2; neighbours 1 P at 1.50 Å, 1 Co at 1.92 Å
O ×2; neighbours 2 P at 1.57–1.60 Å
Volume 206.1 Å³ per formula unit, formation energy -33.89 eV per formula unit

Co3P4O14
Space group P-1 (No. 2), 42 atoms in the conventional cell
Cell: a = 6.166 Å, b = 8.397 Å, c = 9.894 Å, α = 108.41 °, β = 92.45 °, γ = 91.72 °
Co ×1; neighbours 6 O at 1.86–2.32 Å
Co ×2; neighbours 5 O at 1.85–2.10 Å
Co ×2; neighbours 6 O at 1.92–2.32 Å
Co ×1; neighbours 6 O at 1.86–2.09 Å
P ×2; neighbours 4 O at 1.48–1.59 Å
P ×2; neighbours 4 O at 1.51–1.58 Å
P ×2; neighbours 4 O at 1.51–1.59 Å
P ×2; neighbours 4 O at 1.51–1.57 Å
O ×2; neighbours 1 P at 1.48 Å, 1 Co at 1.92 Å
O ×2; neighbours 1 P at 1.51 Å, 1 Co at 1.89 Å
O ×2; neighbours 1 P at 1.53 Å, 1 Co at 1.91 Å
O ×2; neighbours 2 P at 1.58 Å
O ×2; neighbours 1 P at 1.52 Å, 1 Co at 1.86 Å
O ×2; neighbours 1 P at 1.52 Å, 1 Co at 1.86 Å
O ×2; neighbours 1 P at 1.52 Å, 2 Co at 1.95–2.32 Å
O ×2; neighbours 1 P at 1.52 Å, 1 Co at 1.85 Å
O ×2; neighbours 1 P at 1.51 Å, 2 Co at 2.09–2.28 Å
O ×2; neighbours 1 P at 1.51 Å, 1 Co at 1.91 Å
O ×2; neighbours 1 P at 1.54 Å, 2 Co at 2.01–2.13 Å
O ×2; neighbours 1 P at 1.53 Å, 2 Co at 2.04–2.06 Å
O ×2; neighbours 1 P at 1.53 Å, 2 Co at 2.10–2.32 Å
O ×2; neighbours 2 P at 1.57–1.59 Å
Volume 242.6 Å³ per formula unit, formation energy -42.47 eV per formula unit